Relaxed crystal structure (computed, machine-learned potential, ±0.03 eV/atom)

Rb3InBr6
Space group Fm-3m (No. 225), 40 atoms in the conventional cell
Cell: a = 11.540 Å
Rb ×8 at 0.7500 0.7500 0.2500; neighbours 12 Br at 4.09 Å
Rb ×4 at 0.0000 0.0000 0.0000; neighbours 6 Br at 3.13 Å
In ×4 at 0.0000 0.0000 0.5000; neighbours 6 Br at 2.64 Å
Br ×24 at 0.7285 0.5000 0.5000; neighbours 1 In at 2.64 Å, 5 Rb at 3.13–4.09 Å
Volume 384.2 Å³ per formula unit, formation energy -1.563 eV/atom